Crystal structure (computed, ±0.7 kcal/mol per atom)

### BeNF3
Space group P-1 (No. 2), 20 atoms in the conventional cell
Cell: a = 4.861 Å, b = 5.540 Å, c = 12.537 Å, α = 90.08 °, β = 90.02 °, γ = 103.61 °
Be ×2 at 0.8380 0.4727 0.6930; neighbours 3 F at 1.40–1.53 Å
Be ×2 at 0.3366 0.4683 0.8042; neighbours 3 F at 1.40–1.52 Å
N ×2 at 0.2490 0.9368 0.5987; neighbours 1 F at 1.34 Å
N ×2 at 0.7477 0.9319 0.9029; neighbours 1 F at 1.34 Å
F ×2 at 0.5707 0.5548 0.7224; neighbours 2 Be at 1.52 Å
F ×2 at 0.0707 0.5535 0.7762; neighbours 2 Be at 1.52 Å
F ×2 at 0.9827 0.8001 0.5952; neighbours 1 N at 1.34 Å
F ×2 at 0.3468 0.2728 0.8741; neighbours 1 Be at 1.40 Å
F ×2 at 0.1512 0.7192 0.3789; neighbours 1 Be at 1.40 Å
F ×2 at 0.5176 0.2081 0.0929; neighbours 1 N at 1.34 Å
Volume 82.0 Å³ per formula unit, formation energy -168 kcal/mol